Crystal structure (calculated, ±0.03 eV/atom)

Li14Nd5Si11N19O7F2
Space group Pmn2_1 (No. 31), 116 atoms in the conventional cell
Cell: a = 7.636 Å, b = 9.922 Å, c = 16.981 Å
Li ×4 at 0.2491 0.8743 0.8815; neighbours 1 O at 2.01 Å, 3 N at 2.04–2.08 Å
Li ×4 at 0.2480 0.8735 0.6181; neighbours 1 O at 2.02 Å, 3 N at 2.04–2.08 Å
Li ×2 at 0.5000 0.9574 0.0127; neighbours 5 N at 2.01–2.55 Å
Li ×2 at 0.5000 0.9552 0.4876; neighbours 5 N at 2.02–2.51 Å
Li ×2 at 0.5000 0.0270 0.8497; neighbours 2 O at 1.90–1.92 Å, 3 N at 2.14–2.47 Å
Li ×2 at 0.5000 0.0262 0.6503; neighbours 2 O at 1.90–1.92 Å, 3 N at 2.14–2.47 Å
Li ×2 at 0.5000 0.2547 0.0649; neighbours 1 O at 1.97 Å, 4 N at 2.00–2.47 Å
Li ×2 at 0.5000 0.2479 0.4368; neighbours 4 N at 1.99–2.45 Å, 1 F at 2.01 Å
Li ×4 at 0.1577 0.5086 0.8275; neighbours 1 O at 1.94 Å, 2 F at 1.96–2.06 Å, 1 N at 2.18 Å
Li ×4 at 0.1498 0.5100 0.6709; neighbours 2 O at 1.96–2.00 Å, 1 F at 2.08 Å, 1 N at 2.22 Å
Nd ×4 at 0.2605 0.4978 0.0042; neighbours 1 O at 2.26 Å, 1 F at 2.56 Å, 6 N at 2.60–2.71 Å
Nd ×2 at 0.0000 0.3198 0.2501; neighbours 4 O at 2.33–2.49 Å, 3 N at 2.46–2.71 Å
Nd ×4 at 0.2422 0.7735 0.2501; neighbours 2 O at 2.17–2.40 Å, 5 N at 2.49–2.75 Å, 1 F at 2.63 Å
Si ×4 at 0.2054 0.8053 0.0643; neighbours 4 N at 1.71–1.76 Å
Si ×4 at 0.2053 0.8051 0.4358; neighbours 4 N at 1.71–1.76 Å
Si ×2 at 0.5000 0.2461 0.2501; neighbours 2 O at 1.69 Å, 2 N at 1.71 Å
Si ×2 at 0.5000 0.9812 0.1585; neighbours 3 N at 1.69 Å, 1 O at 1.70 Å
Si ×2 at 0.5000 0.9809 0.3415; neighbours 3 N at 1.69 Å, 1 O at 1.70 Å
Si ×2 at 0.0000 0.2696 0.0674; neighbours 1 O at 1.68 Å, 3 N at 1.69 Å
Si ×2 at 0.0000 0.2695 0.4323; neighbours 1 O at 1.68 Å, 3 N at 1.69 Å
Si ×2 at 0.0000 0.5830 0.1482; neighbours 4 N at 1.70–1.74 Å
Si ×2 at 0.0000 0.5826 0.3520; neighbours 4 N at 1.70–1.74 Å
N ×4 at 0.3067 0.3433 0.8789; neighbours 2 Si at 1.71–1.76 Å, 1 Li at 2.18 Å, 2 Nd at 2.50–2.65 Å
N ×4 at 0.3075 0.3420 0.6218; neighbours 2 Si at 1.71–1.76 Å, 1 Li at 2.22 Å, 2 Nd at 2.49–2.60 Å
N ×4 at 0.3098 0.9259 0.1191; neighbours 2 Si at 1.69–1.71 Å, 3 Li at 2.04–2.47 Å, 1 Nd at 2.74 Å
N ×4 at 0.3096 0.9255 0.3804; neighbours 2 Si at 1.69–1.72 Å, 3 Li at 2.04–2.47 Å, 1 Nd at 2.73 Å
N ×4 at 0.3066 0.7567 0.9786; neighbours 2 Si at 1.69–1.72 Å, 3 Li at 2.07–2.55 Å, 1 Nd at 2.63 Å
N ×4 at 0.3080 0.7584 0.5211; neighbours 2 Si at 1.69–1.71 Å, 3 Li at 2.06–2.51 Å, 1 Nd at 2.61 Å
N ×2 at 0.0000 0.8634 0.0417; neighbours 2 Si at 1.71 Å, 3 Li at 2.02–2.14 Å
N ×2 at 0.0000 0.8632 0.4579; neighbours 2 Si at 1.71 Å, 3 Li at 2.01–2.16 Å
N ×2 at 0.5000 0.4319 0.7501; neighbours 2 Si at 1.74 Å, 3 Nd at 2.46–2.75 Å
N ×2 at 0.0000 0.4292 0.1039; neighbours 2 Si at 1.70 Å, 3 Nd at 2.70 Å
N ×2 at 0.0000 0.4280 0.3947; neighbours 2 Si at 1.70 Å, 3 Nd at 2.68–2.71 Å
N ×2 at 0.5000 0.1511 0.1661; neighbours 2 Si at 1.69–1.71 Å, 3 Li at 2.00–2.08 Å
N ×2 at 0.5000 0.1511 0.3343; neighbours 2 Si at 1.69–1.71 Å, 3 Li at 1.99–2.08 Å
O ×4 at 0.3236 0.3484 0.2505; neighbours 1 Si at 1.69 Å, 2 Li at 1.94–1.96 Å, 1 Nd at 2.49 Å
O ×2 at 0.5000 0.8340 0.8542; neighbours 1 Si at 1.68 Å, 3 Li at 1.92–2.01 Å, 1 Nd at 2.34 Å
O ×2 at 0.5000 0.8330 0.6461; neighbours 1 Si at 1.68 Å, 3 Li at 1.92–2.02 Å, 1 Nd at 2.33 Å
O ×2 at 0.0000 0.0888 0.7499; neighbours 2 Si at 1.70 Å, 2 Nd at 2.40 Å
O ×2 at 0.5000 0.1126 0.7499; neighbours 2 Li at 1.90 Å, 2 Nd at 2.17 Å
O ×2 at 0.5000 0.4523 0.0772; neighbours 3 Li at 1.97–2.00 Å, 2 Nd at 2.26 Å
F ×2 at 0.5000 0.5980 0.2513; neighbours 4 Li at 2.06–2.08 Å, 2 Nd at 2.63 Å
F ×2 at 0.5000 0.4467 0.4145; neighbours 3 Li at 1.96–2.01 Å, 2 Nd at 2.56 Å
Volume 643.3 Å³ per formula unit, formation energy -1.826 eV/atom

---

Crystal structures (±0.03 eV per atom)

### LiSr2TaN3F
Space group Pbca (No. 61), 64 atoms in the conventional cell
Cell: a = 5.567 Å, b = 15.843 Å, c = 10.741 Å
Sr ×8 at 0.7828 0.2847 0.8691
Sr ×8 at 0.7081 0.5847 0.0507
Li ×8 at 0.2101 0.5219 0.1670
Ta ×8 at 0.8339 0.3655 0.1549
N ×8 at 0.8054 0.2480 0.1184
N ×8 at 0.7491 0.4246 0.0054
N ×8 at 0.1801 0.3884 0.1793
F ×8 at 0.9600 0.5822 0.2450
Volume 118.4 Å³ per formula unit, formation energy -13.89 eV per formula unit

---

### LiTiNF6
Space group P-1 (No. 2), 72 atoms in the conventional cell
Cell: a = 7.413 Å, b = 10.936 Å, c = 12.953 Å, α = 89.92 °, β = 89.98 °, γ = 89.99 °
Li ×2 at 0.2504 0.0875 0.6216
Li ×2 at 0.2494 0.5874 0.8783
Li ×2 at 0.7506 0.9232 0.8749
Li ×2 at 0.7492 0.4233 0.6250
Ti ×2 at 0.2497 0.9227 0.8727
Ti ×2 at 0.2501 0.4227 0.6274
Ti ×2 at 0.7514 0.0868 0.6219
Ti ×2 at 0.7484 0.5869 0.8778
N ×2 at 0.9318 0.7603 0.6325
N ×2 at 0.5676 0.2590 0.8675
N ×2 at 0.5051 0.7314 0.5908
N ×2 at 0.9947 0.2314 0.9092
F ×2 at 0.2412 0.0088 0.7551
F ×2 at 0.2570 0.5086 0.7450
F ×2 at 0.7613 0.0195 0.7479
F ×2 at 0.7399 0.5199 0.7517
F ×2 at 0.4930 0.9503 0.8801
F ×2 at 0.0068 0.4501 0.6190
F ×2 at 0.9933 0.0598 0.6057
F ×2 at 0.5065 0.5594 0.8934
F ×2 at 0.2906 0.7612 0.8716
F ×2 at 0.2096 0.2612 0.6284
F ×2 at 0.7871 0.2481 0.6109
F ×2 at 0.7120 0.7481 0.8887
F ×2 at 0.1091 0.7629 0.6383
F ×2 at 0.3903 0.2618 0.8617
F ×2 at 0.9781 0.3081 0.8308
F ×2 at 0.5211 0.8091 0.6682
F ×2 at 0.2170 0.9988 0.9935
F ×2 at 0.2840 0.4989 0.5066
F ×2 at 0.7081 0.9971 0.5085
F ×2 at 0.7913 0.4966 0.9912
F ×2 at 0.0071 0.8950 0.8628
F ×2 at 0.4927 0.3954 0.6382
F ×2 at 0.5084 0.1102 0.6367
F ×2 at 0.9915 0.6107 0.8637
Volume 131.3 Å³ per formula unit, formation energy -21.32 eV per formula unit